Relaxed crystal structures (calculated, from a machine-learned potential, ±1.2 kcal/mol per atom)

SrEuHg2
Space group Fm-3m (No. 225), 16 atoms in the conventional cell
Cell: a = 7.799 Å
Sr ×4 at 0.5000 0.0000 0.0000
Eu ×4 at 0.0000 0.0000 0.0000
Hg ×8 at 0.2500 0.7500 0.2500
Volume 118.6 Å³ per formula unit, formation energy -56 kcal/mol

Eu2HgTl
Space group Fm-3m (No. 225), 16 atoms in the conventional cell
Cell: a = 7.835 Å
Eu ×8 at 0.2500 0.2500 0.7500
Tl ×4 at 0.0000 0.0000 0.5000
Hg ×4 at 0.0000 0.0000 0.0000
Volume 120.2 Å³ per formula unit, formation energy -56 kcal/mol